Solid-state reactions, energies at 0 K (computed)

2 Rb2O + HfTe2 -> 2 Rb2Te + HfO2
Formation energies (kcal/mol): Rb2O -77; HfTe2 -69; Rb2Te -81; HfO2 -268.
ΔE = 2×(-81) + 1×(-268) − 2×(-77) − 1×(-69) = -207 ± 6 kcal/mol

3 Li2O + 2 GaN -> 2 Li3N + Ga2O3
Formation energies (kcal/mol): Li2O -143.6; GaN -31.5; Li3N -40.1; Ga2O3 -262.6.
ΔE = 2×(-40.1) + 1×(-262.6) − 3×(-143.6) − 2×(-31.5) ≈ 151 ± 10 kcal/mol

3 CaS + Gd2Se3 -> 3 CaSe + Gd2S3
Formation energies (kcal/mol): CaS -113.6; Gd2Se3 -249.6; CaSe -106.7; Gd2S3 -276.1.
ΔE = 3×(-106.7) + 1×(-276.1) − 3×(-113.6) − 1×(-249.6) ≈ -6 ± 8 kcal/mol

2 CsI + ZnBr2 -> 2 CsBr + ZnI2
Formation energies (kcal/mol): CsI -83.2; ZnBr2 -76.6; CsBr -95.6; ZnI2 -51.9.
ΔE = 2×(-95.6) + 1×(-51.9) − 2×(-83.2) − 1×(-76.6) ≈ 0 ± 1.2 kcal/mol

2 Nd2Te3 + 3 HfSe2 -> 2 Nd2Se3 + 3 HfTe2
Formation energies (kcal/mol): Nd2Te3 -198.7; HfSe2 -106.2; Nd2Se3 -254.3; HfTe2 -68.5.
ΔE = 2×(-254.3) + 3×(-68.5) − 2×(-198.7) − 3×(-106.2) ≈ 2 ± 13 kcal/mol

3 BaO + Gd2Se3 -> 3 BaSe + Gd2O3
Formation energies (kcal/mol): BaO -132.1; Gd2Se3 -249.6; BaSe -110.4; Gd2O3 -439.6.
ΔE = 3×(-110.4) + 1×(-439.6) − 3×(-132.1) − 1×(-249.6) ≈ -125 ± 8 kcal/mol

3 SrSe + 2 YBr3 -> 3 SrBr2 + Y2Se3
Formation energies (kcal/mol): SrSe -109.8; YBr3 -199.3; SrBr2 -169.7; Y2Se3 -253.3.
ΔE = 3×(-169.7) + 1×(-253.3) − 3×(-109.8) − 2×(-199.3) ≈ -34 ± 10 kcal/mol

3 Na2S + Y2Te3 -> 3 Na2Te + Y2S3
Formation energies (kcal/mol): Na2S -89; Y2Te3 -194; Na2Te -77; Y2S3 -281.
ΔE = 3×(-77) + 1×(-281) − 3×(-89) − 1×(-194) = -51 ± 10 kcal/mol

K3N + YBr3 -> 3 KBr + YN
Formation energies (kcal/mol): K3N 44.45; YBr3 -199.33; KBr -92.48; YN -88.90.
ΔE = 3×(-92.48) + 1×(-88.90) − 1×(44.45) − 1×(-199.33) ≈ -211 ± 6 kcal/mol

12 AgCl + Hf3N4 -> 4 Ag3N + 3 HfCl4
Formation energies (kcal/mol): AgCl -30.5; Hf3N4 -284.7; Ag3N 76.2; HfCl4 -239.8.
ΔE = 4×(76.2) + 3×(-239.8) − 12×(-30.5) − 1×(-284.7) ≈ 236 ± 20 kcal/mol

3 Rb2O + Lu2Se3 = 3 Rb2Se + Lu2O3   −1008 ± 40 kJ/mol
ZrF4 + HfI4 = ZrI4 + HfF4   −24 ± 7 kJ/mol
Cs2S + CdO = Cs2O + CdS   124 ± 11 kJ/mol
Sc2S3 + 2 LaN = 2 ScN + La2S3   −413 ± 30 kJ/mol

3 Rb2O + La2Te3 ⟶ 3 Rb2Te + La2O3
Formation energies (kcal/mol): Rb2O −77; La2Te3 −211; Rb2Te −81; La2O3 −428.
ΔE = 3×(−81) + 1×(−428) − 3×(−77) − 1×(−211) = −229 ± 10 kcal/mol

3 Li2Te + 2 LaCl3 ⟶ 6 LiCl + La2Te3
Formation energies (kcal/mol): Li2Te −83.1; LaCl3 −257.1; LiCl −98.0; La2Te3 −210.9.
ΔE = 6×(−98.0) + 1×(−210.9) − 3×(−83.1) − 2×(−257.1) ≈ −35 ± 12 kcal/mol

2 LiCl + CdBr2 ⟶ 2 LiBr + CdCl2
Formation energies (kcal/mol): LiCl −98.0; CdBr2 −73.0; LiBr −82.4; CdCl2 −94.2.
ΔE = 2×(−82.4) + 1×(−94.2) − 2×(−98.0) − 1×(−73.0) ≈ 10 ± 1.2 kcal/mol

3 BaS + 2 LuBr3 ⟶ 3 BaBr2 + Lu2S3
Formation energies (kcal/mol): BaS −113.1; LuBr3 −183.6; BaBr2 −178.6; Lu2S3 −269.6.
ΔE = 3×(−178.6) + 1×(−269.6) − 3×(−113.1) − 2×(−183.6) ≈ −99 ± 7 kcal/mol

Relaxed crystal structures (±0.7 kcal/mol per atom)

### Rb2ZrSi3O10
Space group P2_12_12_1 (No. 19), 64 atoms in the conventional cell
Cell: a = 7.244 Å, b = 10.272 Å, c = 13.314 Å
Rb ×4 at 0.8281 0.2928 0.1373
Rb ×4 at 0.2732 0.0676 0.5822
Zr ×4 at 0.7437 0.0543 0.7106
Si ×4 at 0.9847 0.3333 0.6703
Si ×4 at 0.2641 0.4734 0.5489
Si ×4 at 0.4261 0.8620 0.8345
O ×4 at 0.7527 0.0847 0.8663
O ×4 at 0.9574 0.1799 0.6846
O ×4 at 0.7320 0.9803 0.5642
O ×4 at 0.5082 0.9408 0.7405
O ×4 at 0.9216 0.8980 0.7328
O ×4 at 0.5611 0.2078 0.6832
O ×4 at 0.7884 0.4059 0.6447
O ×4 at 0.4703 0.4073 0.5615
O ×4 at 0.1155 0.3562 0.5722
O ×4 at 0.9528 0.3023 0.9174
Volume 247.7 Å³ per formula unit, formation energy -1039 kcal/mol

### Rb2Sn3O7
Space group Pnma (No. 62), 48 atoms in the conventional cell
Cell: a = 16.923 Å, b = 3.150 Å, c = 13.009 Å
Rb ×4 at 0.3026 0.7500 0.9419
Rb ×4 at 0.4360 0.7500 0.3960
Sn ×4 at 0.0169 0.7500 0.6100
Sn ×4 at 0.2950 0.7500 0.2077
Sn ×4 at 0.3718 0.7500 0.6717
O ×4 at 0.0999 0.7500 0.0788
O ×4 at 0.1785 0.7500 0.2600
O ×4 at 0.1749 0.7500 0.7983
O ×4 at 0.2489 0.7500 0.6157
O ×4 at 0.4036 0.7500 0.1323
O ×4 at 0.4743 0.7500 0.7494
O ×4 at 0.5507 0.7500 0.0505
Volume 173.4 Å³ per formula unit, formation energy -544 kcal/mol

### Rb4SnO4
Space group P-1 (No. 2), 18 atoms in the conventional cell
Cell: a = 6.725 Å, b = 6.758 Å, c = 10.054 Å, α = 71.55 °, β = 79.02 °, γ = 66.52 °
Rb ×2 at 0.7424 0.5886 0.1628
Rb ×2 at 0.7633 0.2373 0.9678
Rb ×2 at 0.2786 0.5071 0.4419
Rb ×2 at 0.7873 0.0325 0.3776
Sn ×2 at 0.7247 0.8437 0.7522
O ×2 at 0.8724 0.8380 0.9044
O ×2 at 0.0381 0.3005 0.3747
O ×2 at 0.4627 0.3353 0.1883
O ×2 at 0.4516 0.8523 0.3511
Volume 198.3 Å³ per formula unit, formation energy -356 kcal/mol

### Rb2SnO12
Space group P-3c1 (No. 165), 30 atoms in the conventional cell
Cell: a = 7.051 Å, c = 11.030 Å
Rb ×4 at 0.3333 0.6667 0.8476
Sn ×2 at 0.0000 0.0000 0.0000
O ×12 at 0.7853 0.0509 0.8914
O ×12 at 0.8825 0.2634 0.8661
Volume 237.5 Å³ per formula unit, formation energy -168 kcal/mol

### Rb2SnO3
Space group Cmc2_1 (No. 36), 24 atoms in the conventional cell
Cell: a = 10.555 Å, b = 7.413 Å, c = 5.723 Å
Rb ×8 at 0.3394 0.8567 0.7569
Sn ×4 at 0.5000 0.5868 0.2604
O ×8 at 0.1259 0.9979 0.5093
O ×4 at 0.5000 0.8465 0.2672
Volume 111.9 Å³ per formula unit, formation energy -257 kcal/mol

### Rb4SnO3
Space group Cc (No. 9), 32 atoms in the conventional cell
Cell: a = 6.588 Å, b = 19.161 Å, c = 6.916 Å, β = 114.47 °
Rb ×4 at 0.0641 0.3403 0.1911
Rb ×4 at 0.5134 0.0278 0.2789
Rb ×4 at 0.5108 0.4503 0.2570
Rb ×4 at 0.4453 0.2103 0.1187
Sn ×4 at 0.9850 0.1380 0.2794
O ×4 at 0.7601 0.0753 0.0548
O ×4 at 0.8083 0.1587 0.4565
O ×4 at 0.2187 0.0702 0.4709
Volume 198.7 Å³ per formula unit, formation energy -273 kcal/mol

### Rb2Sn2O3
Space group R-3m (No. 166), 21 atoms in the conventional cell
Cell: a = 6.058 Å, c = 14.836 Å
Rb ×3 at 0.6667 0.3333 0.8333
Rb ×3 at 0.0000 0.0000 0.0000
Sn ×6 at 0.6667 0.3333 0.5706
O ×9 at 0.8333 0.1667 0.1667
Volume 157.2 Å³ per formula unit, formation energy -264 kcal/mol

### Rb4SnTe4O2
Space group C2/c (No. 15), 44 atoms in the conventional cell
Cell: a = 18.043 Å, b = 7.109 Å, c = 15.230 Å, β = 126.32 °
Rb ×8 at 0.6301 0.9053 0.1715
Rb ×8 at 0.6689 0.4637 0.5240
Sn ×4 at 0.0000 0.6674 0.2500
Te ×8 at 0.1188 0.9066 0.2417
Te ×8 at 0.1130 0.4543 0.4292
O ×8 at 0.7858 0.7297 0.2219
Volume 393.5 Å³ per formula unit, formation energy -252 kcal/mol